# Lowest-energy products of mixtures of solids, 0 K (computed)

BaO + Nb2O5 → BaNb2O6   -226 ± 14 kJ/mol
3 TiO2 + Mn → Ti2O3 + MnTiO3   -55 ± 19 kJ/mol
YN + EuN: no products of lower energy found
CoBr2 + Zn → Co + ZnBr2   -118 ± 8 kJ/mol
GdBr3 + 3 Cs → Gd + 3 CsBr   -390 ± 13 kJ/mol
LuN + Dy: no products of lower energy found

* * *

# Crystal structures (±4 kJ/mol per atom)

### BaW2TeO9
Space group P2_1 (No. 4), 26 atoms in the conventional cell
Cell: a = 5.464 Å, b = 7.416 Å, c = 8.836 Å, β = 90.63 °
Ba ×2; neighbours 12 O at 2.70–3.50 Å
Te ×2; neighbours 4 O at 1.87–2.14 Å
W ×2; neighbours 6 O at 1.74–2.13 Å
W ×2; neighbours 6 O at 1.75–2.20 Å
O ×2; neighbours 1 W at 1.76 Å, 3 Ba at 2.70–3.50 Å
O ×2; neighbours 1 W at 1.74 Å, 1 Ba at 2.76 Å
O ×2; neighbours 1 Te at 1.87 Å, 1 W at 2.09 Å, 1 Ba at 2.77 Å
O ×2; neighbours 1 W at 1.75 Å, 3 Ba at 2.77–3.22 Å
O ×2; neighbours 1 Te at 2.02 Å, 2 W at 2.13–2.19 Å
O ×2; neighbours 2 W at 1.88–1.97 Å
O ×2; neighbours 1 W at 1.75 Å, 2 Ba at 2.84–2.91 Å
O ×2; neighbours 1 Te at 1.93 Å, 2 W at 2.11–2.20 Å
O ×2; neighbours 1 W at 1.88 Å, 1 Te at 2.14 Å, 2 Ba at 2.84–3.21 Å
Volume 179.0 Å³ per formula unit, formation energy -2840 kJ/mol

### BaThO3
Space group Pnma (No. 62), 20 atoms in the conventional cell
Cell: a = 6.364 Å, b = 8.945 Å, c = 6.317 Å
Ba ×4; neighbours 9 O at 2.66–3.63 Å
Th ×4; neighbours 6 O at 2.31 Å
O ×4; neighbours 2 Th at 2.32 Å, 3 Ba at 2.66–3.63 Å
O ×8; neighbours 2 Th at 2.31 Å, 3 Ba at 2.68–3.22 Å
Volume 89.9 Å³ per formula unit, formation energy -1784 kJ/mol

### Ba3TiO5
Space group I4/mcm (No. 140), 36 atoms in the conventional cell
Cell: a = 7.265 Å, c = 11.823 Å
Ba ×4; neighbours 10 O at 2.96–3.02 Å
Ba ×8; neighbours 8 O at 2.63–2.98 Å
Ti ×4; neighbours 4 O at 1.81 Å
O ×16; neighbours 1 Ti at 1.81 Å, 5 Ba at 2.63–3.02 Å
O ×4; neighbours 6 Ba at 2.67–2.96 Å
Volume 156.0 Å³ per formula unit, formation energy -2797 kJ/mol

* * *

# Crystal structures (±0.04 eV per atom)

Ba4Ti2PtO10
Space group Cmce (No. 64), 68 atoms in the conventional cell
Cell: a = 5.751 Å, b = 13.297 Å, c = 13.057 Å
Ba ×8 at 0.0000 0.0296 0.1403; neighbours 10 O at 2.66–3.00 Å
Ba ×8 at 0.0000 0.2655 0.8941; neighbours 11 O at 2.73–3.37 Å
Ti ×8 at 0.0000 0.3631 0.1551; neighbours 6 O at 1.78–2.28 Å, 1 Pt at 2.72 Å
Pt ×4 at 0.5000 0.0000 0.0000; neighbours 6 O at 2.02 Å, 2 Ti at 2.72 Å
O ×8 at 0.5000 0.4656 0.6517; neighbours 1 Pt at 2.03 Å, 1 Ti at 2.28 Å, 4 Ba at 2.72–2.88 Å
O ×8 at 0.5000 0.2705 0.8504; neighbours 1 Ti at 1.78 Å, 5 Ba at 2.66–3.37 Å
O ×16 at 0.2734 0.3897 0.4624; neighbours 1 Pt at 2.02 Å, 1 Ti at 2.04 Å, 4 Ba at 2.74–3.00 Å
O ×8 at 0.2500 0.1232 0.7500; neighbours 2 Ti at 1.91 Å, 4 Ba at 2.87–3.03 Å
Volume 249.6 Å³ per formula unit, formation energy -49.80 eV per formula unit

---

Ba17Zn8Tm16Pt4O57
Space group I4/m (No. 87), 204 atoms in the conventional cell
Cell: a = 22.659 Å, c = 5.660 Å
Ba ×8 at 0.2316 0.3109 0.5000; neighbours 9 O at 2.57–3.05 Å
Ba ×8 at 0.3428 0.6502 0.0000; neighbours 10 O at 2.70–3.25 Å
Ba ×8 at 0.0676 0.4421 0.0000; neighbours 10 O at 2.70–3.20 Å
Ba ×8 at 0.2244 0.6118 0.5000; neighbours 10 O at 2.81–3.27 Å
Ba ×2 at 0.5000 0.5000 0.5000; neighbours 10 O at 2.83–2.88 Å
Tm ×8 at 0.9504 0.3258 0.0000; neighbours 7 O at 2.19–2.48 Å
Tm ×8 at 0.7491 0.4934 0.0000; neighbours 7 O at 2.24–2.36 Å
Tm ×8 at 0.0528 0.8279 0.0000; neighbours 7 O at 2.25–2.41 Å
Tm ×8 at 0.4004 0.5122 0.0000; neighbours 7 O at 2.25–2.38 Å
Zn ×8 at 0.1207 0.7113 0.5000; neighbours 5 O at 1.93–2.10 Å
Zn ×8 at 0.3670 0.5754 0.5000; neighbours 5 O at 1.95–2.12 Å
Pt ×8 at 0.0828 0.3559 0.5000; neighbours 6 O at 2.02–2.08 Å
O ×16 at 0.9284 0.2470 0.2487; neighbours 1 Zn at 2.04 Å, 3 Tm at 2.25–2.33 Å, 2 Ba at 3.05–3.25 Å
O ×16 at 0.8326 0.4782 0.2415; neighbours 1 Pt at 2.02 Å, 2 Tm at 2.19–2.36 Å, 3 Ba at 2.82–3.20 Å
O ×16 at 0.3241 0.5282 0.7494; neighbours 1 Zn at 2.02 Å, 3 Tm at 2.24–2.32 Å, 2 Ba at 3.14–3.27 Å
O ×8 at 0.2013 0.7392 0.5000; neighbours 1 Zn at 1.93 Å, 5 Ba at 2.57–2.93 Å
O ×16 at 0.8768 0.3560 0.2447; neighbours 1 Pt at 2.02 Å, 1 Zn at 2.10 Å, 1 Tm at 2.27 Å, 3 Ba at 2.70–2.85 Å
O ×16 at 0.5894 0.5647 0.2495; neighbours 1 Zn at 2.12 Å, 3 Tm at 2.25–2.38 Å, 2 Ba at 2.88 Å
O ×8 at 0.8922 0.7313 0.5000; neighbours 1 Pt at 2.06 Å, 1 Tm at 2.33 Å, 4 Ba at 2.70–2.96 Å
O ×8 at 0.1579 0.1582 0.0000; neighbours 1 Zn at 1.95 Å, 1 Tm at 2.41 Å, 4 Ba at 2.60–2.86 Å
O ×2 at 0.5000 0.5000 0.0000; neighbours 4 Tm at 2.27 Å, 2 Ba at 2.83 Å
O ×8 at 0.9350 0.5542 0.5000; neighbours 1 Pt at 2.08 Å, 1 Tm at 2.48 Å, 4 Ba at 2.77–2.83 Å
Volume 1453.0 Å³ per formula unit, formation energy -303.84 eV per formula unit
Same arrangement of atoms: Ba17Zn8Ho16Pt4O57, Ba17Zn8Dy16Pt4O57, Ba17Zn8Er16Pt4O57, Ba17Zn8Y16Pt4O57

---

Ba3PuO6
Space group Fm-3m (No. 225), 40 atoms in the conventional cell
Cell: a = 9.032 Å
Ba ×8 at 0.7500 0.2500 0.7500; neighbours 12 O at 3.20 Å
Ba ×4 at 0.0000 0.0000 0.5000; neighbours 6 O at 2.48 Å
Pu ×4 at 0.0000 0.5000 0.5000; neighbours 6 O at 2.04 Å
O ×24 at 0.7256 0.5000 0.0000; neighbours 1 Pu at 2.04 Å, 5 Ba at 2.48–3.20 Å
Volume 184.2 Å³ per formula unit, formation energy -29.54 eV per formula unit
Same arrangement of atoms: Rb3NdCl6, Rb3SmF6, K3GaBr6, K3TbCl6

---

BaPuO3
Space group Pnma (No. 62), 20 atoms in the conventional cell
Cell: a = 6.157 Å, b = 8.692 Å, c = 6.186 Å
Ba ×4 at 0.9816 0.2500 0.5059; neighbours 12 O at 2.68–3.55 Å
Pu ×4 at 0.5000 0.5000 0.5000; neighbours 6 O at 2.22 Å
O ×4 at 0.5125 0.2500 0.4266; neighbours 2 Pu at 2.22 Å, 4 Ba at 2.68–3.52 Å
O ×8 at 0.7252 0.4604 0.7744; neighbours 2 Pu at 2.22 Å, 4 Ba at 2.73–3.55 Å
Volume 82.8 Å³ per formula unit, formation energy -17.11 eV per formula unit

---

Ba2PuTaO6
Space group Fm-3m (No. 225), 40 atoms in the conventional cell
Cell: a = 8.555 Å
Ba ×8 at 0.2500 0.2500 0.7500; neighbours 12 O at 3.03 Å
Pu ×4 at 0.5000 0.5000 0.0000; neighbours 6 O at 2.29 Å
Ta ×4 at 0.0000 0.5000 0.0000; neighbours 6 O at 1.99 Å
O ×24 at 0.2324 0.5000 0.0000; neighbours 1 Ta at 1.99 Å, 1 Pu at 2.29 Å, 4 Ba at 3.03 Å
Volume 156.6 Å³ per formula unit, formation energy -33.59 eV per formula unit
Same arrangement of atoms: Rb2AgGaI6, Sr2YVO6, Cs2NaPrI6, Cs2AgNdCl6

---

RbBaO3
Space group Cm (No. 8), 10 atoms in the conventional cell
Cell: a = 6.733 Å, b = 6.737 Å, c = 4.749 Å, β = 90.03 °
Rb ×2 at 0.5006 0.5000 0.0017; neighbours 12 O at 3.35–3.37 Å
Ba ×2 at 0.9999 0.5000 0.5001; neighbours 6 O at 2.37 Å
O ×4 at 0.7499 0.2503 0.4997; neighbours 2 Ba at 2.38 Å, 4 Rb at 3.35–3.37 Å
O ×2 at 0.9996 0.5000 0.9999; neighbours 2 Ba at 2.37 Å, 4 Rb at 3.36 Å
Volume 107.7 Å³ per formula unit, formation energy -4.83 eV per formula unit

---

RbBa4Sb3O
Space group I4/mcm (No. 140), 36 atoms in the conventional cell
Cell: a = 8.885 Å, c = 16.396 Å
Rb ×4 at 0.5000 0.5000 0.5000; neighbours 6 Sb at 3.57–4.10 Å, 8 Ba at 4.20 Å
Ba ×16 at 0.1578 0.3422 0.3458; neighbours 1 O at 2.53 Å, 5 Sb at 3.52–3.82 Å, 2 Rb at 4.20 Å
Sb ×8 at 0.8851 0.6149 0.0000; neighbours 1 Sb at 2.89 Å, 6 Ba at 3.52–3.82 Å, 2 Rb at 3.57 Å
Sb ×4 at 0.0000 0.0000 0.2500; neighbours 8 Ba at 3.70 Å, 2 Rb at 4.10 Å
O ×4 at 0.5000 0.0000 0.2500; neighbours 4 Ba at 2.53 Å
Volume 323.6 Å³ per formula unit, formation energy -13.80 eV per formula unit
Same arrangement of atoms: KBa4Sb3O

---

RbBaScSi3O9
Space group P2_1/c (No. 14), 60 atoms in the conventional cell
Cell: a = 6.934 Å, b = 10.174 Å, c = 13.680 Å, β = 120.34 °
Rb ×4 at 0.1649 0.0540 0.4205; neighbours 12 O at 2.95–3.46 Å
Ba ×4 at 0.8294 0.9406 0.0880; neighbours 10 O at 2.63–3.50 Å
Sc ×4 at 0.5229 0.0035 0.7665; neighbours 6 O at 2.04–2.16 Å
Si ×4 at 0.3705 0.7642 0.5582; neighbours 4 O at 1.58–1.67 Å
Si ×4 at 0.8843 0.7527 0.3771; neighbours 4 O at 1.58–1.67 Å
Si ×4 at 0.2501 0.7538 0.3156; neighbours 4 O at 1.59–1.67 Å
O ×4 at 0.5087 0.8737 0.6490; neighbours 1 Si at 1.58 Å, 1 Sc at 2.04 Å, 2 Rb at 2.96–3.36 Å
O ×4 at 0.4395 0.6123 0.5891; neighbours 1 Si at 1.61 Å, 1 Sc at 2.16 Å, 2 Ba at 2.76–2.80 Å
O ×4 at 0.1003 0.7859 0.5052; neighbours 2 Si at 1.65–1.67 Å, 2 Rb at 2.99–3.08 Å, 1 Ba at 3.50 Å
O ×4 at 0.4103 0.7945 0.4497; neighbours 2 Si at 1.65–1.67 Å, 2 Rb at 2.99–3.06 Å, 1 Ba at 3.49 Å
O ×4 at 0.7200 0.8732 0.3475; neighbours 1 Si at 1.58 Å, 1 Sc at 2.05 Å, 2 Rb at 2.95–3.28 Å
O ×4 at 0.8074 0.6073 0.3895; neighbours 1 Si at 1.61 Å, 1 Sc at 2.15 Å, 2 Ba at 2.69–2.92 Å
O ×4 at 0.9897 0.7501 0.2926; neighbours 2 Si at 1.65–1.67 Å, 2 Ba at 3.11–3.48 Å, 2 Rb at 3.24–3.46 Å
O ×4 at 0.2412 0.8699 0.2353; neighbours 1 Si at 1.59 Å, 1 Sc at 2.09 Å, 1 Ba at 2.63 Å, 1 Rb at 3.40 Å
O ×4 at 0.2990 0.6062 0.2948; neighbours 1 Si at 1.60 Å, 1 Sc at 2.10 Å, 1 Ba at 2.76 Å, 1 Rb at 3.12 Å
Volume 208.2 Å³ per formula unit, formation energy -50.03 eV per formula unit

* * *

# Lowest-energy products of mixtures of solids, 0 K

BaO + Cs: no products of lower energy found
PmN + La: no products of lower energy found
ErI3 + Sc: no products of lower energy found
2 SbCl5 + 5 Mg ⟶ 2 Sb + 5 MgCl2   -23.63 ± 0.3 eV
2 ScCl3 + 3 Sr ⟶ 2 Sc + 3 SrCl2   -6.33 ± 0.2 eV
3 HgF2 + 2 Nd ⟶ 3 Hg + 2 NdF3   -21.36 ± 0.2 eV

* * *

# Crystal structures

Ba2SmUO6
Space group Fm-3m (No. 225), 40 atoms in the conventional cell
Cell: a = 8.805 Å
Ba ×8 at 0.7500 0.2500 0.2500
Sm ×4 at 0.0000 0.0000 0.0000
U ×4 at 0.5000 0.0000 0.0000
O ×24 at 0.7422 0.0000 0.0000
Volume 170.7 Å³ per formula unit, formation energy -35.25 eV per formula unit
Same arrangement of atoms: Cs2ScAuI6, Sr2GaVO6, K2AgTaCl6, Rb2KTbCl6

---

Ba2SmVO6
Space group Fm-3m (No. 225), 40 atoms in the conventional cell
Cell: a = 8.303 Å
Ba ×8 at 0.7500 0.2500 0.7500
Sm ×4 at 0.0000 0.0000 0.5000
V ×4 at 0.0000 0.0000 0.0000
O ×24 at 0.0000 0.0000 0.2273
Volume 143.1 Å³ per formula unit, formation energy -31.40 eV per formula unit
Same arrangement of atoms: CsK2AuF6, Ba2UGeO6, K2TlGaCl6, Sr2PrTaO6

---

Ba2SmWO6
Space group Pn-3 (No. 201), 40 atoms in the conventional cell, origin choice 2
Cell: a = 8.461 Å
Ba ×2 at 0.2500 0.2500 0.2500
Ba ×6 at 0.7500 0.7500 0.2500
Sm ×4 at 0.5000 0.5000 0.5000
W ×4 at 0.0000 0.0000 0.0000
O ×24 at 0.9974 0.0027 0.2317
Volume 151.4 Å³ per formula unit, formation energy -30.84 eV per formula unit
Same arrangement of atoms: Ba2DyNbO6, Ba2TbHfO6, Ba2LaVO6, Ba2TbNbO6

---

Ba2SmWO6
Space group Fm-3m (No. 225), 40 atoms in the conventional cell
Cell: a = 8.460 Å
Ba ×8 at 0.7500 0.2500 0.7500
Sm ×4 at 0.5000 0.5000 0.0000
W ×4 at 0.5000 0.5000 0.5000
O ×24 at 0.2683 0.0000 0.0000
Volume 151.4 Å³ per formula unit, formation energy -30.84 eV per formula unit
Same arrangement of atoms: K2NaSbCl6, K2TlAsCl6, K2TlAuBr6, Cs2HgAsBr6

---

Ba3Sn2O7
Space group I4/mmm (No. 139), 24 atoms in the conventional cell
Cell: a = 4.116 Å, c = 21.423 Å
Ba ×4 at 0.0000 0.0000 0.1851
Ba ×2 at 0.0000 0.0000 0.0000
Sn ×4 at 0.5000 0.5000 0.0961
O ×8 at 0.0000 0.5000 0.0950
O ×4 at 0.5000 0.5000 0.1918
O ×2 at 0.5000 0.5000 0.0000
Volume 181.4 Å³ per formula unit, formation energy -32.16 eV per formula unit
Same arrangement of atoms: Cs3Mg2Cl7, Rb3Mn2Br7, Rb3Mn2Cl7, K3Mn2Cl7

---

Ba3SnO
Space group Pm-3m (No. 221), 5 atoms in the conventional cell
Cell: a = 5.418 Å
Ba ×3 at 0.5000 0.0000 0.5000
Sn ×1 at 0.0000 0.0000 0.0000
O ×1 at 0.5000 0.5000 0.5000
Volume 159.1 Å³ per formula unit, formation energy -8.20 eV per formula unit
Same arrangement of atoms: ZnMn3N, CdCo3N

---

Ba4Sn3O10
Space group Cmce (No. 64), 68 atoms in the conventional cell
Cell: a = 5.930 Å, b = 13.361 Å, c = 13.702 Å
Ba ×8 at 0.5000 0.2652 0.3850
Ba ×8 at 0.5000 0.4690 0.1426
Sn ×4 at 0.0000 0.5000 0.0000
Sn ×8 at 0.5000 0.1361 0.1545
O ×16 at 0.2279 0.3882 0.9627
O ×8 at 0.2500 0.3856 0.7500
O ×8 at 0.5000 0.2825 0.1643
O ×8 at 0.5000 0.0311 0.8538
Volume 271.4 Å³ per formula unit, formation energy -43.65 eV per formula unit

---

Ba2SnO4
Space group I4/mmm (No. 139), 14 atoms in the conventional cell
Cell: a = 4.124 Å, c = 13.240 Å
Ba ×4 at 0.5000 0.5000 0.1460
Sn ×2 at 0.0000 0.0000 0.0000
O ×4 at 0.5000 0.5000 0.3445
O ×4 at 0.0000 0.5000 0.5000
Volume 112.6 Å³ per formula unit, formation energy -19.16 eV per formula unit
Same arrangement of atoms: K2NpO4, Cs2YbH4, Rb2NpO4, Cs2CaF4